Relaxed crystal structure (calculated, from a machine-learned potential, ±1.2 kcal/mol per atom)

### Mg6ZnB
Space group Amm2 (No. 38), 16 atoms in the conventional cell
Cell: a = 4.011 Å, b = 8.463 Å, c = 9.042 Å
Mg ×4 at 0.5000 0.7492 0.1398; neighbours 1 B at 2.42 Å, 8 Mg at 2.94–3.14 Å, 2 Zn at 3.08–3.11 Å
Mg ×4 at 0.0000 0.6742 0.8825; neighbours 2 B at 2.69 Å, 9 Mg at 2.95–3.39 Å
Mg ×2 at 0.0000 0.5000 0.1938; neighbours 2 Zn at 2.69 Å, 8 Mg at 2.95–3.24 Å
Mg ×2 at 0.0000 0.5000 0.6004; neighbours 2 B at 2.52 Å, 2 Zn at 2.75 Å, 8 Mg at 2.94–3.39 Å
Zn ×2 at 0.5000 0.5000 0.3924; neighbours 8 Mg at 2.69–3.11 Å
B ×2 at 0.5000 0.5000 0.7694; neighbours 8 Mg at 2.42–2.69 Å
Volume 153.4 Å³ per formula unit, formation energy 41 kcal/mol